Relaxed crystal structure (calculated, machine-learned potential, ±0.03 eV/atom)

### DyTaO4
Space group C2/c (No. 15), 24 atoms in the conventional cell
Cell: a = 6.954 Å, b = 10.929 Å, c = 5.043 Å, β = 130.32 °
Dy ×4 at 0.5000 0.3681 0.7500; neighbours 8 O at 2.29–2.45 Å
Ta ×4 at 0.0000 0.3997 0.7500; neighbours 6 O at 1.86–2.30 Å
O ×8 at 0.2412 0.4690 0.2151; neighbours 2 Ta at 1.95–2.30 Å, 2 Dy at 2.33–2.45 Å
O ×8 at 0.8438 0.7099 0.3403; neighbours 1 Ta at 1.86 Å, 2 Dy at 2.29–2.35 Å
Volume 73.0 Å³ per formula unit, formation energy -3.564 eV/atom


Relaxed crystal structures

### LiCo2OF3
Space group P4_3 (No. 78), 28 atoms in the conventional cell
Cell: a = 5.992 Å, c = 8.482 Å
Li ×4 at 0.7529 0.0106 0.2470; neighbours 1 O at 1.97 Å, 5 F at 2.00–2.13 Å
Co ×4 at 0.5098 0.7482 0.9867; neighbours 2 O at 1.94 Å, 4 F at 2.09–2.20 Å
Co ×4 at 0.7269 0.7579 0.6352; neighbours 1 O at 1.86 Å, 3 F at 1.97–2.01 Å
O ×4 at 0.5291 0.2513 0.2592; neighbours 3 Co at 1.86–1.95 Å, 1 Li at 1.97 Å
F ×4 at 0.5041 0.7635 0.2401; neighbours 3 Co at 2.01–2.20 Å, 1 Li at 2.10 Å
F ×4 at 0.7593 0.9951 0.0087; neighbours 2 Co at 1.97–2.11 Å, 2 Li at 2.00–2.02 Å
F ×4 at 0.7537 0.0228 0.4982; neighbours 2 Co at 1.97–2.09 Å, 2 Li at 2.04–2.13 Å
Volume 76.1 Å³ per formula unit, formation energy -2.156 eV/atom

### NiO4F2
Space group Pbcn (No. 60), 28 atoms in the conventional cell
Cell: a = 6.449 Å, b = 12.148 Å, c = 5.360 Å
Ni ×4 at 0.5000 0.5437 0.7500; neighbours 4 F at 1.92–1.94 Å, 2 O at 2.32 Å
O ×8 at 0.7110 0.6791 0.9188; neighbours 1 O at 1.21 Å, 1 Ni at 2.32 Å
O ×8 at 0.1181 0.3456 0.0082; neighbours 1 O at 1.21 Å
F ×8 at 0.3394 0.5585 0.0493; neighbours 2 Ni at 1.92–1.94 Å
Volume 105.0 Å³ per formula unit, formation energy -0.821 eV/atom